## Crystal structure (calculated, machine-learned potential, ±1.2 kcal/mol per atom)

MgLa4Rh
Space group F-43m (No. 216), 96 atoms in the conventional cell
Cell: a = 14.334 Å
La ×16; neighbours 3 Rh at 2.94 Å, 3 Mg at 3.67 Å, 9 La at 3.67–3.89 Å
La ×24; neighbours 2 Rh at 2.95 Å, 2 Mg at 3.69 Å, 10 La at 3.80–3.85 Å
La ×24; neighbours 2 Mg at 3.49 Å, 2 Rh at 3.66 Å, 10 La at 3.67–3.80 Å
Mg ×16; neighbours 3 Mg at 3.17 Å, 9 La at 3.49–3.69 Å
Rh ×16; neighbours 9 La at 2.94–3.66 Å
Volume 184.1 Å³ per formula unit, formation energy −43 kcal/mol